NiSmO3 polymorphs (calculated, from a machine-learned potential, ±0.8 kcal/mol)

A) P2_1/c, 54.1 Å³ per formula unit, energy above the lowest 0.0 kcal/mol
   Sm: 10 O at 2.29–3.25 Å
   Ni: 6 O at 1.89–1.92 Å
   Ni: 6 O at 1.98–2.02 Å
   O: 2 Ni at 1.92–2.02 Å, 3 Sm at 2.33–2.60 Å
   O: 2 Ni at 1.91–2.02 Å, 3 Sm at 2.32–2.60 Å
   O: 2 Ni at 1.89–1.98 Å, 4 Sm at 2.29–3.25 Å
B) Pm-3m, 52.1 Å³ per formula unit, energy above the lowest 14.2 kcal/mol
   Sm: 12 O at 2.64 Å
   Ni: 6 O at 1.87 Å
   O: 2 Ni at 1.87 Å, 4 Sm at 2.64 Å

* * *

NiSn3Cl6O6 polymorphs (±10 kJ/mol)

a) P1, 334.8 Å³ per formula unit, relative energy 479.5 kJ/mol
   Ni: 6 O at 1.97–2.07 Å
   Sn: 2 to 4 Cl at 2.38–3.33 Å, 1 to 5 O at 2.07–2.89 Å
   Cl: 1 to 2 Sn at 2.38–3.33 Å, 0 to 1 O at 1.70 Å
   O: 0 to 1 Cl at 1.70 Å, 1 Ni at 1.97–2.07 Å, 1 to 2 Sn at 2.07–2.89 Å, 0 to 1 O at 1.49–1.51 Å
b) P1, 305.8 Å³ per formula unit, relative energy 0.0 kJ/mol
   Ni: 4 O at 1.85 Å
   Sn: 2 to 5 Cl at 2.27–3.23 Å, 0 to 6 O at 2.00–2.11 Å
   Cl: 1 to 2 Sn at 2.27–3.23 Å, 0 to 1 O at 1.64 Å
   O: 0 to 1 Cl at 1.64 Å, 1 to 2 Sn at 2.00–2.11 Å, 0 to 1 Ni at 1.85 Å

* * *

NiSnCl6O6 polymorphs (±7 meV/atom)

A) P-1, 274.9 Å³ per formula unit, relative energy 0 meV/atom; a = 5.941 Å, b = 6.641 Å, c = 7.112 Å, α = 101.5 °, β = 90.6 °, γ = 91.1 °
   Ni: 4 O at 1.98–2.25 Å, 2 Cl at 2.34 Å
   Sn: 2 O at 2.10 Å, 6 Cl at 2.35–3.25 Å
   Cl: 0 to 1 Ni at 2.34 Å, 1 Sn at 2.35–3.25 Å, 0 to 1 O at 1.69 Å
   O: 0 to 1 O at 1.20 Å, 0 to 1 Cl at 1.69 Å, 0 to 1 Ni at 1.98–2.25 Å, 0 to 1 Sn at 2.10 Å

B) P1, 258.6 Å³ per formula unit, relative energy 829 meV/atom; a = 6.350 Å, b = 6.700 Å, c = 6.749 Å, α = 107.1 °, β = 102.6 °, γ = 100.4 °
   Ni: 6 O at 1.81–1.85 Å
   Sn: 6 Cl at 2.40–2.47 Å
   Cl: 1 Sn at 2.40–2.47 Å
   O: 1 Ni at 1.81–1.85 Å

* * *

NiTbO3 polymorphs (±0.8 kcal/mol)

A) R-3, 52.4 Å³ per formula unit, energy above the lowest 5.7 kcal/mol; a = 5.401 Å, c = 12.440 Å
   Tb (0.000, 0.000, 0.753): 12 O at 2.23–3.17 Å
   Ni (0.333, 0.667, 0.667): 6 O at 1.88 Å
   Ni (0.000, 0.000, 0.500): 6 O at 1.98 Å
   O (0.260, 0.913, 0.583): 2 Ni at 1.88–1.98 Å, 4 Tb at 2.23–3.17 Å

B) Pm-3m, 51.3 Å³ per formula unit, energy above the lowest 22.7 kcal/mol; a = 3.715 Å
   Tb (0.500, 0.500, 0.500): 12 O at 2.63 Å
   Ni (0.000, 0.000, 0.000): 6 O at 1.86 Å
   O (0.000, 0.000, 0.500): 2 Ni at 1.86 Å, 4 Tb at 2.63 Å

C) P2_1/c, 53.0 Å³ per formula unit, energy above the lowest 0.0 kcal/mol; a = 5.173 Å, b = 5.538 Å, c = 9.017 Å, β = 124.9 °
   Tb (0.770, 0.074, 0.250): 9 O at 2.24–3.06 Å
   Ni (0.000, 0.500, 0.500): 6 O at 1.97–2.03 Å
   Ni (0.500, 0.500, 0.000): 6 O at 1.89–1.95 Å
   O (0.356, 0.530, 0.756): 2 Ni at 1.89–1.97 Å, 3 Tb at 2.24–3.06 Å
   O (0.739, 0.798, 0.052): 2 Ni at 1.95–2.00 Å, 3 Tb at 2.29–2.58 Å
   O (0.149, 0.810, 0.451): 2 Ni at 1.92–2.03 Å, 3 Tb at 2.28–2.56 Å

* * *

NiTi2P2O10 polymorphs (±10 kJ/mol)

a) P2_1/c, 170.4 Å³ per formula unit, relative energy 4.0 kJ/mol; a = 6.416 Å, b = 7.266 Å, c = 7.311 Å, β = 90.8 °
   Ti (0.738, 0.223, 0.662): 6 O at 1.72–2.21 Å
   Ni (0.000, 0.500, 0.500): 6 O at 2.02–2.08 Å
   P (0.755, 0.626, 0.872): 4 O at 1.52–1.54 Å
   O (0.558, 0.741, 0.856): 1 P at 1.52 Å, 1 Ti at 1.90 Å
   O (0.771, 0.158, 0.887): 2 Ti at 1.72–2.21 Å, 1 Ni at 2.03 Å
   O (0.750, 0.988, 0.546): 1 P at 1.53 Å, 1 Ti at 1.90 Å
   O (0.778, 0.498, 0.704): 1 P at 1.54 Å, 1 Ti at 2.04 Å, 1 Ni at 2.08 Å
   O (0.942, 0.756, 0.876): 1 P at 1.53 Å, 1 Ni at 2.02 Å, 1 Ti at 2.09 Å
b) P2_1/c, 170.2 Å³ per formula unit, relative energy 0.0 kJ/mol; a = 7.326 Å, b = 7.301 Å, c = 7.315 Å, β = 119.6 °
   Ti (0.736, 0.222, 0.206): 6 O at 1.72–2.21 Å
   Ni (0.000, 0.500, 0.500): 6 O at 2.03–2.06 Å
   P (0.245, 0.375, 0.995): 4 O at 1.52–1.54 Å
   O (0.768, 0.157, 0.998): 2 Ti at 1.72–2.21 Å, 1 Ni at 2.04 Å
   O (0.218, 0.502, 0.815): 1 P at 1.54 Å, 1 Ni at 2.06 Å, 1 Ti at 2.06 Å
   O (0.056, 0.246, 0.908): 1 P at 1.53 Å, 1 Ni at 2.03 Å, 1 Ti at 2.08 Å
   O (0.257, 0.489, 0.175): 1 P at 1.52 Å, 1 Ti at 1.90 Å
   O (0.442, 0.260, 0.072): 1 P at 1.52 Å, 1 Ti at 1.89 Å

* * *

NiTi3S6 polymorphs (±7 meV/atom)

a) P-31c, 167.4 Å³ per formula unit, energy above the lowest 0 meV/atom
   Ti: 6 S at 2.40–2.46 Å
   Ti: 6 S at 2.42 Å
   Ni: 6 S at 2.38 Å
   S: 1 Ni at 2.38 Å, 3 Ti at 2.40–2.46 Å
b) R-3, 167.4 Å³ per formula unit, energy above the lowest 0 meV/atom
   Ti: 6 S at 2.40–2.46 Å
   Ti: 6 S at 2.42 Å
   Ni: 6 S at 2.38 Å
   S: 1 Ni at 2.38 Å, 3 Ti at 2.40–2.46 Å